Relaxed crystal structure (computed, from a machine-learned potential, ±0.03 eV per atom)

### MgCr2O4
Space group R3m (No. 160), 42 atoms in the conventional cell
Cell: a = 5.852 Å, c = 14.575 Å
Mg ×3 at 0.0000 0.0000 0.9972; neighbours 4 O at 1.94–2.01 Å
Mg ×3 at 0.6667 0.3333 0.7068; neighbours 6 O at 2.02–2.09 Å
Cr ×3 at 0.0000 0.0000 0.7538; neighbours 4 O at 1.88–2.02 Å
Cr ×9 at 0.0049 0.5024 0.8761; neighbours 6 O at 1.95–2.02 Å
O ×9 at 0.8256 0.1744 0.7976; neighbours 3 Cr at 1.88–2.02 Å, 1 Mg at 2.09 Å
O ×3 at 0.6667 0.3333 0.9484; neighbours 4 Cr at 2.01 Å
O ×3 at 0.3333 0.6667 0.8016; neighbours 3 Cr at 1.99 Å, 1 Mg at 2.01 Å
O ×9 at 0.6408 0.8204 0.9514; neighbours 2 Mg at 1.94–2.02 Å, 2 Cr at 1.95 Å
Volume 72.1 Å³ per formula unit, formation energy −17.50 eV per formula unit